## Relaxed crystal structures (calculated, ±1.2 kcal/mol per atom)

LiBa2Ni2O4
Space group C2/m (No. 12), 18 atoms in the conventional cell
Cell: a = 9.716 Å, b = 5.586 Å, c = 5.345 Å, β = 107.96 °
Ba ×4 at 0.3170 0.0000 0.3379; neighbours 6 O at 2.56–2.93 Å
Li ×2 at 0.0000 0.5000 0.0000; neighbours 4 O at 2.00 Å
Ni ×2 at 0.5000 0.5000 0.5000; neighbours 4 O at 2.04 Å
Ni ×2 at 0.5000 0.5000 0.0000; neighbours 4 O at 1.88 Å
O ×8 at 0.0620 0.2358 0.2630; neighbours 2 Ni at 1.88–2.04 Å, 1 Li at 2.00 Å, 3 Ba at 2.56–2.93 Å
Volume 138.0 Å³ per formula unit, formation energy -397 kcal/mol

GdH4P4NO12
Space group P2_1/c (No. 14), 88 atoms in the conventional cell
Cell: a = 10.300 Å, b = 8.983 Å, c = 12.656 Å, β = 125.03 °
Gd ×4 at 0.3133 0.7242 0.3120; neighbours 8 O at 2.31–2.45 Å
P ×4 at 0.6136 0.5908 0.2581; neighbours 4 O at 1.48–1.60 Å
P ×4 at 0.6806 0.8272 0.1397; neighbours 4 O at 1.48–1.59 Å
P ×4 at 0.8050 0.3960 0.4808; neighbours 4 O at 1.48–1.60 Å
P ×4 at 0.0192 0.0255 0.7704; neighbours 4 O at 1.48–1.60 Å
H ×4 at 0.2813 0.0625 0.6378; neighbours 1 N at 1.03 Å
H ×4 at 0.2379 0.5252 0.0039; neighbours 1 N at 1.02 Å
H ×4 at 0.8694 0.8797 0.5123; neighbours 1 N at 1.02 Å
H ×4 at 0.3203 0.3579 0.0391; neighbours 1 N at 1.03 Å
N ×4 at 0.2419 0.0755 0.5433; neighbours 4 H at 1.02 Å
O ×4 at 0.1392 0.9042 0.3117; neighbours 1 P at 1.48 Å, 1 Gd at 2.41 Å
O ×4 at 0.8501 0.6544 0.6646; neighbours 2 P at 1.59 Å
O ×4 at 0.7009 0.1557 0.0191; neighbours 1 P at 1.48 Å, 1 Gd at 2.31 Å
O ×4 at 0.5186 0.3224 0.7578; neighbours 1 P at 1.48 Å, 1 Gd at 2.39 Å
O ×4 at 0.0642 0.5854 0.2092; neighbours 1 P at 1.49 Å, 1 Gd at 2.45 Å
O ×4 at 0.4261 0.2336 0.9928; neighbours 1 P at 1.48 Å, 1 Gd at 2.39 Å
O ×4 at 0.2755 0.2009 0.2568; neighbours 2 P at 1.59 Å
O ×4 at 0.2616 0.0505 0.0941; neighbours 2 P at 1.59 Å
O ×4 at 0.8418 0.2926 0.4099; neighbours 1 P at 1.48 Å, 1 Gd at 2.38 Å
O ×4 at 0.3622 0.0364 0.8202; neighbours 1 P at 1.49 Å, 1 Gd at 2.38 Å
O ×4 at 0.4241 0.9570 0.3232; neighbours 1 P at 1.48 Å, 1 Gd at 2.35 Å
O ×4 at 0.0334 0.9549 0.8928; neighbours 2 P at 1.60 Å
Volume 239.7 Å³ per formula unit, formation energy -1141 kcal/mol

LiSnN
Space group P6_3mc (No. 186), 6 atoms in the conventional cell
Cell: a = 3.228 Å, c = 9.901 Å
Li ×2 at 0.6667 0.3333 0.7316; neighbours 3 N at 2.20 Å
Sn ×2 at 0.0000 0.0000 0.4988; neighbours 3 N at 2.19 Å
N ×2 at 0.3333 0.6667 0.6142; neighbours 3 Sn at 2.19 Å, 3 Li at 2.20 Å
Volume 44.7 Å³ per formula unit, formation energy -17 kcal/mol